## Relaxed crystal structure (computed, ±3 kJ/mol per atom)

Rb2CdC2Cl2O5
Space group Pbcm (No. 57), 48 atoms in the conventional cell
Cell: a = 5.935 Å, b = 10.901 Å, c = 15.395 Å
Rb ×8 at 0.6828 0.5856 0.1171; neighbours 4 O at 2.91–3.04 Å, 4 Cl at 3.21–3.66 Å
Cd ×4 at 0.1476 0.3902 0.2500; neighbours 4 O at 2.24–2.38 Å, 2 Cl at 2.57 Å
C ×4 at 0.8093 0.1743 0.2500; neighbours 2 O at 1.25 Å, 1 C at 1.55 Å
C ×4 at 0.6657 0.2933 0.2500; neighbours 2 O at 1.24 Å, 1 C at 1.55 Å
Cl ×8 at 0.1782 0.3976 0.4161; neighbours 1 Cd at 2.57 Å, 4 Rb at 3.21–3.66 Å
O ×4 at 0.6965 0.0773 0.2500; neighbours 1 C at 1.25 Å, 1 Cd at 2.24 Å, 2 Rb at 3.04 Å
O ×4 at 0.4590 0.2745 0.2500; neighbours 1 C at 1.24 Å, 1 Cd at 2.24 Å, 2 Rb at 3.02 Å
O ×4 at 0.7629 0.3957 0.2500; neighbours 1 C at 1.26 Å, 1 Cd at 2.28 Å, 2 Rb at 2.95 Å
O ×4 at 0.0191 0.1834 0.2500; neighbours 1 C at 1.25 Å, 1 Cd at 2.38 Å, 2 Rb at 2.91 Å
O ×4 at 0.1957 0.7500 0.0000
Volume 249.0 Å³ per formula unit, formation energy -1542 kJ/mol

## Relaxed crystal structure (±0.7 kcal/mol per atom)

RbCd6C12ClO26
Space group R-3 (No. 148), 138 atoms in the conventional cell
Cell: a = 9.317 Å, c = 23.806 Å
Rb ×3 at 0.6667 0.3333 0.3333; neighbours 12 O at 2.94–3.05 Å
Cd ×18 at 0.0526 0.5903 0.2367; neighbours 6 O at 2.28–2.37 Å, 1 Cl at 2.87 Å
C ×18 at 0.1109 0.3628 0.3194; neighbours 2 O at 1.24–1.27 Å, 1 C at 1.55 Å
C ×18 at 0.7592 0.6089 0.1857; neighbours 2 O at 1.24–1.27 Å, 1 C at 1.55 Å
Cl ×3 at 0.3333 0.6667 0.1667; neighbours 6 Cd at 2.87 Å
O ×18 at 0.1662 0.4444 0.2742; neighbours 1 C at 1.27 Å, 2 Cd at 2.28–2.37 Å
O ×18 at 0.3118 0.9944 0.0091; neighbours 1 C at 1.24 Å, 1 Cd at 2.31 Å, 1 Rb at 2.94 Å
O ×18 at 0.7866 0.5522 0.2288; neighbours 1 C at 1.24 Å, 1 Cd at 2.33 Å, 1 Rb at 3.05 Å
O ×18 at 0.6177 0.5809 0.1696; neighbours 1 C at 1.27 Å, 2 Cd at 2.31 Å
O ×6 at 0.0000 0.0000 0.2540
Volume 596.6 Å³ per formula unit, formation energy -1310 kcal/mol